Relaxed crystal structures (computed, from a machine-learned potential, ±3 kJ/mol per atom)

### LiFe4B4O12
Space group P1 (No. 1), 42 atoms in the conventional cell
Cell: a = 5.185 Å, b = 8.906 Å, c = 11.077 Å, α = 112.30 °, β = 102.89 °, γ = 90.62 °
Li ×1 at 0.2793 0.9329 0.8651; neighbours 5 O at 1.91–2.43 Å
Li ×1 at 0.2274 0.5913 0.1595; neighbours 4 O at 1.91–2.08 Å
Fe ×1 at 0.7224 0.3883 0.1252; neighbours 5 O at 1.88–2.05 Å
Fe ×1 at 0.7765 0.1055 0.8780; neighbours 5 O at 1.91–2.08 Å
Fe ×1 at 0.5414 0.5259 0.3830; neighbours 5 O at 1.87–2.09 Å
Fe ×1 at 0.9640 0.9827 0.6275; neighbours 5 O at 1.88–2.05 Å
Fe ×1 at 0.0297 0.0152 0.3691; neighbours 5 O at 1.83–2.05 Å
Fe ×1 at 0.4803 0.4823 0.6347; neighbours 5 O at 1.81–2.07 Å
Fe ×1 at 0.2362 0.9179 0.1290; neighbours 5 O at 1.91–2.18 Å
Fe ×1 at 0.2772 0.6020 0.8837; neighbours 5 O at 1.84–2.04 Å
B ×1 at 0.9892 0.6512 0.6393; neighbours 3 O at 1.34–1.39 Å
B ×1 at 0.2374 0.2374 0.1217; neighbours 3 O at 1.33–1.41 Å
B ×1 at 0.4730 0.1439 0.6263; neighbours 3 O at 1.34–1.39 Å
B ×1 at 0.7297 0.7235 0.1283; neighbours 3 O at 1.36–1.40 Å
B ×1 at 0.5253 0.8568 0.3736; neighbours 3 O at 1.36–1.38 Å
B ×1 at 0.2710 0.2719 0.8795; neighbours 3 O at 1.35–1.39 Å
B ×1 at 0.0286 0.3568 0.3770; neighbours 3 O at 1.33–1.40 Å
B ×1 at 0.7720 0.7726 0.8796; neighbours 3 O at 1.35–1.40 Å
O ×1 at 0.9655 0.2305 0.0785; neighbours 1 B at 1.38 Å, 2 Fe at 1.90–2.06 Å
O ×1 at 0.8629 0.4542 0.3280; neighbours 1 B at 1.40 Å, 2 Fe at 1.93–2.05 Å
O ×1 at 0.6490 0.9051 0.8806; neighbours 1 B at 1.35 Å, 1 Fe at 1.91 Å, 1 Li at 1.91 Å
O ×1 at 0.0895 0.8024 0.6630; neighbours 1 B at 1.34 Å, 1 Fe at 1.88 Å, 1 Li at 2.09 Å
O ×1 at 0.7221 0.5971 0.5773; neighbours 1 B at 1.39 Å, 2 Fe at 1.96–1.99 Å
O ×1 at 0.3779 0.3945 0.1774; neighbours 1 B at 1.41 Å, 1 Li at 1.99 Å, 2 Fe at 1.99–2.09 Å
O ×1 at 0.8499 0.5884 0.1290; neighbours 1 B at 1.36 Å, 1 Fe at 1.88 Å, 1 Li at 1.91 Å
O ×1 at 0.6318 0.0430 0.6722; neighbours 1 B at 1.39 Å, 2 Fe at 1.92–2.08 Å
O ×1 at 0.1258 0.1192 0.8275; neighbours 1 B at 1.39 Å, 1 Li at 1.99 Å, 2 Fe at 2.03–2.05 Å
O ×1 at 0.7952 0.9001 0.4302; neighbours 1 B at 1.38 Å, 2 Fe at 1.96–2.00 Å
O ×1 at 0.4155 0.7065 0.3512; neighbours 1 B at 1.36 Å, 1 Fe at 1.87 Å, 1 Li at 1.98 Å
O ×1 at 0.5395 0.2787 0.9323; neighbours 1 B at 1.38 Å, 2 Fe at 1.98 Å
O ×1 at 0.4522 0.7133 0.0843; neighbours 1 B at 1.40 Å, 2 Fe at 2.04–2.10 Å, 1 Li at 2.08 Å
O ×1 at 0.2048 0.0915 0.5706; neighbours 1 B at 1.38 Å, 2 Fe at 1.92–2.05 Å
O ×1 at 0.8827 0.8699 0.1730; neighbours 1 B at 1.37 Å, 2 Fe at 2.02–2.08 Å
O ×1 at 0.3745 0.9637 0.3346; neighbours 1 B at 1.37 Å, 2 Fe at 1.93–2.10 Å
O ×1 at 0.1533 0.4073 0.8842; neighbours 1 B at 1.35 Å, 1 Fe at 1.84 Å
O ×1 at 0.6218 0.6230 0.8383; neighbours 1 B at 1.40 Å, 2 Fe at 1.99–2.07 Å
O ×1 at 0.2934 0.4200 0.4379; neighbours 1 B at 1.39 Å, 2 Fe at 1.92–2.03 Å
O ×1 at 0.9349 0.2104 0.3634; neighbours 1 B at 1.33 Å, 1 Fe at 1.83 Å
O ×1 at 0.5773 0.2888 0.6383; neighbours 1 B at 1.34 Å, 1 Fe at 1.81 Å
O ×1 at 0.3624 0.1033 0.1035; neighbours 1 B at 1.33 Å, 1 Fe at 1.91 Å, 1 Li at 2.43 Å
O ×1 at 0.1451 0.5467 0.6821; neighbours 1 B at 1.39 Å, 2 Fe at 1.96–2.04 Å
O ×1 at 0.0494 0.7801 0.9168; neighbours 1 B at 1.40 Å, 2 Fe at 1.96–2.18 Å, 1 Li at 2.11 Å
Volume 229.4 Å³ per formula unit, formation energy -4336 kJ/mol

### Li2FeBO4
Space group Pnma (No. 62), 32 atoms in the conventional cell
Cell: a = 10.592 Å, b = 5.730 Å, c = 4.709 Å
Li ×8 at 0.9172 0.4970 0.6995; neighbours 4 O at 1.88–1.97 Å
Fe ×4 at 0.6787 0.7500 0.6917; neighbours 4 O at 1.86–1.90 Å
B ×4 at 0.8362 0.7500 0.1846; neighbours 4 O at 1.47–1.50 Å
O ×8 at 0.9026 0.5357 0.2844; neighbours 1 B at 1.49 Å, 1 Fe at 1.90 Å, 2 Li at 1.92–1.97 Å
O ×4 at 0.8348 0.7500 0.8717; neighbours 1 B at 1.47 Å, 1 Fe at 1.86 Å, 2 Li at 1.88 Å
O ×4 at 0.2027 0.7500 0.2064; neighbours 1 B at 1.50 Å, 1 Fe at 1.89 Å, 2 Li at 1.95 Å
Volume 71.4 Å³ per formula unit, formation energy -1745 kJ/mol

### LiFe2B2O6
Space group Pc (No. 7), 44 atoms in the conventional cell
Cell: a = 5.177 Å, b = 8.934 Å, c = 9.913 Å, β = 90.63 °
Li ×2 at 0.6426 0.4968 0.0870; neighbours 4 O at 1.90–2.06 Å
Li ×2 at 0.8566 0.0152 0.3342; neighbours 4 O at 1.90–2.04 Å
Fe ×2 at 0.1586 0.3260 0.1279; neighbours 5 O at 1.87–2.07 Å
Fe ×2 at 0.8395 0.3508 0.3721; neighbours 5 O at 1.94–2.16 Å
Fe ×2 at 0.3422 0.1760 0.8636; neighbours 5 O at 1.87–2.07 Å
Fe ×2 at 0.6591 0.1556 0.6156; neighbours 5 O at 1.94–2.20 Å
B ×2 at 0.1559 0.3449 0.6253; neighbours 3 O at 1.37–1.38 Å
B ×2 at 0.3425 0.1554 0.3672; neighbours 3 O at 1.36–1.39 Å
B ×2 at 0.8262 0.3212 0.8780; neighbours 3 O at 1.35–1.39 Å
B ×2 at 0.6670 0.1784 0.1235; neighbours 3 O at 1.34–1.40 Å
O ×2 at 0.2849 0.4785 0.6221; neighbours 1 B at 1.37 Å, 1 Fe at 1.87 Å, 1 Li at 1.90 Å
O ×2 at 0.0795 0.3120 0.9232; neighbours 1 B at 1.38 Å, 2 Fe at 1.92–2.07 Å
O ×2 at 0.6933 0.4504 0.8852; neighbours 1 B at 1.35 Å, 1 Fe at 1.94 Å, 1 Li at 2.06 Å
O ×2 at 0.2033 0.2792 0.3232; neighbours 1 B at 1.39 Å, 2 Fe at 1.99–2.05 Å
O ×2 at 0.2904 0.2195 0.6685; neighbours 1 B at 1.38 Å, 2 Fe at 1.99–2.07 Å
O ×2 at 0.7881 0.3136 0.1582; neighbours 1 B at 1.40 Å, 1 Li at 1.93 Å, 2 Fe at 1.95–2.16 Å
O ×2 at 0.8990 0.3361 0.5868; neighbours 1 B at 1.38 Å, 1 Li at 2.00 Å, 2 Fe at 2.06–2.15 Å
O ×2 at 0.4217 0.1903 0.0683; neighbours 1 B at 1.38 Å, 2 Fe at 1.92–2.07 Å
O ×2 at 0.2187 0.0206 0.3691; neighbours 1 B at 1.36 Å, 1 Fe at 1.87 Å, 1 Li at 1.90 Å
O ×2 at 0.5995 0.1681 0.4050; neighbours 1 B at 1.38 Å, 1 Li at 2.04 Å, 2 Fe at 2.08–2.11 Å
O ×2 at 0.7121 0.1883 0.8341; neighbours 1 B at 1.39 Å, 2 Fe at 1.94–2.20 Å, 1 Li at 1.97 Å
O ×2 at 0.7856 0.0469 0.1426; neighbours 1 B at 1.34 Å, 1 Fe at 1.94 Å, 1 Li at 1.95 Å
Volume 114.6 Å³ per formula unit, formation energy -2322 kJ/mol

### Li3FeB2O6
Space group P2_1/c (No. 14), 48 atoms in the conventional cell
Cell: a = 5.109 Å, b = 8.812 Å, c = 10.759 Å, β = 117.31 °
Li ×4 at 0.5086 0.9817 0.6672; neighbours 4 O at 1.89–2.05 Å
Li ×4 at 0.4525 0.6622 0.6210; neighbours 5 O at 1.97–2.21 Å
Li ×4 at 0.9254 0.9896 0.1016; neighbours 5 O at 1.92–2.47 Å
Fe ×4 at 0.9696 0.3278 0.1247; neighbours 5 O at 1.89–2.03 Å
B ×4 at 0.4517 0.3262 0.6203; neighbours 3 O at 1.36–1.39 Å
B ×4 at 0.9676 0.6625 0.1299; neighbours 3 O at 1.38 Å
O ×4 at 0.8189 0.3341 0.9154; neighbours 1 B at 1.38 Å, 2 Li at 1.97 Å, 1 Fe at 2.02 Å
O ×4 at 0.3087 0.6677 0.4070; neighbours 1 B at 1.38 Å, 1 Fe at 1.92 Å, 2 Li at 1.95–2.07 Å
O ×4 at 0.6954 0.9547 0.8803; neighbours 1 B at 1.36 Å, 4 Li at 1.92–2.14 Å
O ×4 at 0.1499 0.0260 0.3579; neighbours 1 B at 1.38 Å, 2 Li at 1.89–2.47 Å, 1 Fe at 1.89 Å
O ×4 at 0.1275 0.2939 0.3339; neighbours 1 B at 1.38 Å, 2 Li at 1.92–2.01 Å, 1 Fe at 2.03 Å
O ×4 at 0.6320 0.6858 0.8502; neighbours 1 B at 1.39 Å, 2 Li at 1.91–2.21 Å, 1 Fe at 1.93 Å
Volume 107.6 Å³ per formula unit, formation energy -2810 kJ/mol